# Crystal structures (calculated, from a machine-learned potential, ±3 kJ/mol per atom)

MnO2
Space group R3m (No. 160), 36 atoms in the conventional cell
Cell: a = 5.672 Å, c = 14.048 Å
Mn ×3 at 0.0000 0.0000 0.7589
Mn ×9 at 0.0141 0.5071 0.8791
O ×9 at 0.8301 0.1699 0.7986
O ×3 at 0.6667 0.3333 0.9479
O ×3 at 0.3333 0.6667 0.8054
O ×9 at 0.6448 0.8224 0.9440
Volume 32.6 Å³ per formula unit, formation energy -460 kJ/mol

MnO2
Space group Pnma (No. 62), 24 atoms in the conventional cell
Cell: a = 8.466 Å, b = 2.842 Å, c = 10.153 Å
Mn ×4 at 0.9466 0.2500 0.3849
Mn ×4 at 0.9146 0.2500 0.8995
O ×4 at 0.1170 0.2500 0.9793
O ×4 at 0.5848 0.7500 0.0699
O ×4 at 0.1952 0.2500 0.6481
O ×4 at 0.4665 0.7500 0.7128
Volume 30.5 Å³ per formula unit, formation energy -520 kJ/mol

Mn5O7
Space group P1 (No. 1), 24 atoms in the conventional cell
Cell: a = 2.919 Å, b = 5.363 Å, c = 16.604 Å, α = 84.47 °, β = 89.75 °, γ = 89.35 °
Mn ×1 at 0.5213 0.9774 0.3985
Mn ×1 at 0.0288 0.5021 0.4992
Mn ×1 at 0.9796 0.0009 0.9999
Mn ×1 at 0.7568 0.0146 0.5808
Mn ×1 at 0.9260 0.6695 0.8521
Mn ×1 at 0.0353 0.3333 0.1467
Mn ×1 at 0.4304 0.1719 0.8509
Mn ×1 at 0.5306 0.8307 0.1496
Mn ×1 at 0.5284 0.4745 0.3318
Mn ×1 at 0.4409 0.5241 0.6670
O ×1 at 0.5418 0.1343 0.0738
O ×1 at 0.4191 0.8677 0.9270
O ×1 at 0.5351 0.2334 0.4920
O ×1 at 0.5171 0.7628 0.5206
O ×1 at 0.0271 0.9599 0.2029
O ×1 at 0.9337 0.0425 0.7984
O ×1 at 0.9447 0.3142 0.6310
O ×1 at 0.0239 0.6843 0.3718
O ×1 at 0.0287 0.7178 0.0817
O ×1 at 0.9325 0.2852 0.9191
O ×1 at 0.9260 0.7650 0.6644
O ×1 at 0.0313 0.2329 0.3405
O ×1 at 0.5302 0.5190 0.2079
O ×1 at 0.4308 0.4821 0.7924
Volume 129.4 Å³ per formula unit, formation energy -2213 kJ/mol